Relaxed crystal structures (computed, ±0.7 kcal/mol per atom)

### Na14La4Ta4Si11SO48
Space group P1 (No. 1), 246 atoms in the conventional cell
Cell: a = 9.199 Å, b = 15.797 Å, c = 22.658 Å, α = 90.13 °, β = 90.27 °, γ = 90.04 °
Na: neighbours 5 to 9 O at 2.18–3.04 Å
La: neighbours 6 to 8 O at 2.27–3.39 Å
Ta: neighbours 6 O at 1.85–2.27 Å
Si: neighbours 4 O at 1.58–1.70 Å
S: neighbours 4 O at 1.45–1.49 Å
O: neighbours 0 to 1 S at 1.45–1.49 Å, 0 to 4 Na at 2.18–3.04 Å, 0 to 2 La at 2.27–3.39 Å, 0 to 1 Si at 1.58–1.70 Å, 0 to 1 Ta at 1.85–2.27 Å
Volume 1097.6 Å³ per formula unit, formation energy -5528 kcal/mol

### Na10La6Ta2Si7S5O48
Space group P1 (No. 1), 234 atoms in the conventional cell
Cell: a = 9.020 Å, b = 16.183 Å, c = 22.204 Å, α = 90.30 °, β = 90.18 °, γ = 90.10 °
Na: neighbours 4 to 8 O at 2.23–3.04 Å
La: neighbours 7 to 9 O at 2.17–3.39 Å
Ta: neighbours 6 O at 1.85–2.32 Å
Si: neighbours 4 O at 1.58–1.73 Å
S: neighbours 4 O at 1.42–1.54 Å
O: neighbours 0 to 1 Si at 1.58–1.73 Å, 0 to 3 Na at 2.23–3.04 Å, 0 to 2 La at 2.17–3.39 Å, 0 to 1 S at 1.42–1.54 Å, 0 to 1 Ta at 1.85–2.32 Å
Volume 1080.4 Å³ per formula unit, formation energy -4939 kcal/mol